# Crystal structures (calculated, ±0.05 eV/atom)

EuCo2Ge2
Space group I4/mmm (No. 139), 10 atoms in the conventional cell
Cell: a = 4.000 Å, c = 10.430 Å
Eu ×2 at 0.0000 0.0000 0.0000; neighbours 10 Ge at 3.15–3.83 Å, 8 Co at 3.29 Å, 4 Eu at 4.00 Å
Co ×4 at 0.0000 0.5000 0.2500; neighbours 4 Ge at 2.35 Å, 4 Co at 2.83 Å, 4 Eu at 3.29 Å
Ge ×4 at 0.0000 0.0000 0.3677; neighbours 4 Co at 2.35 Å, 1 Ge at 2.76 Å, 5 Eu at 3.15–3.83 Å
Volume 83.5 Å³ per formula unit, formation energy -0.533 eV/atom
Same arrangement of atoms: PrRh2Si2, NdCo2As2, BaRu2Sb2, TmCo2Si2

LiCoEu2O4
Space group Imm2 (No. 44), 16 atoms in the conventional cell
Cell: a = 3.372 Å, b = 3.439 Å, c = 17.634 Å
Li ×2 at 0.0000 0.5000 0.5009; neighbours 4 O at 1.95–1.98 Å
Eu ×2 at 0.5000 0.0000 0.1702; neighbours 7 O at 2.47–2.69 Å
Eu ×2 at 0.0000 0.5000 0.3291; neighbours 7 O at 2.24–2.61 Å
Co ×2 at 0.5000 0.0000 0.4963; neighbours 4 O at 1.96 Å
O ×2 at 0.5000 0.0000 0.3102; neighbours 5 Eu at 2.43–2.47 Å
O ×2 at 0.5000 0.5000 0.4418; neighbours 2 Co at 1.97 Å, 2 Li at 1.98 Å, 2 Eu at 2.61 Å
O ×2 at 0.5000 0.5000 0.0531; neighbours 2 Li at 1.95 Å, 2 Co at 1.96 Å, 2 Eu at 2.69 Å
O ×2 at 0.0000 0.5000 0.2022; neighbours 5 Eu at 2.24–2.47 Å
Volume 102.2 Å³ per formula unit, formation energy -2.459 eV/atom

Co2Eu2O5
Space group Ima2 (No. 46), 36 atoms in the conventional cell
Cell: a = 15.011 Å, b = 5.645 Å, c = 5.361 Å
Eu ×8 at 0.8896 0.5222 0.5111; neighbours 8 O at 2.24–3.15 Å
Co ×4 at 0.0000 0.5000 0.9931; neighbours 6 O at 1.97–2.21 Å
Co ×4 at 0.7500 0.4434 0.0382; neighbours 4 O at 1.92–2.02 Å
O ×8 at 0.5227 0.2577 0.2497; neighbours 2 Co at 1.97 Å, 4 Eu at 2.42–2.74 Å
O ×8 at 0.8586 0.5957 0.9358; neighbours 2 Co at 1.92–2.21 Å, 3 Eu at 2.24–3.15 Å
O ×4 at 0.7500 0.3910 0.4115; neighbours 2 Co at 2.01–2.02 Å, 2 Eu at 2.29 Å
Volume 113.6 Å³ per formula unit, formation energy -2.358 eV/atom

CoEu2Te2S2O14
Space group P-1 (No. 2), 21 atoms in the conventional cell
Cell: a = 5.266 Å, b = 7.857 Å, c = 8.109 Å, α = 63.88 °, β = 73.00 °, γ = 85.40 °
Eu ×2 at 0.9211 0.7491 0.9844; neighbours 8 O at 2.30–2.54 Å
Co ×1 at 0.0000 0.0000 0.5000; neighbours 6 O at 2.04–2.10 Å
Te ×2 at 0.4873 0.7294 0.6582; neighbours 3 O at 1.87–1.89 Å
S ×2 at 0.2374 0.7524 0.2551; neighbours 4 O at 1.46–1.50 Å
O ×2 at 0.1106 0.5904 0.2588; neighbours 1 S at 1.47 Å, 1 Eu at 2.48 Å
O ×2 at 0.1246 0.7716 0.4332; neighbours 1 S at 1.46 Å, 1 Co at 2.10 Å
O ×2 at 0.5245 0.7320 0.2240; neighbours 1 S at 1.47 Å, 1 Eu at 2.37 Å
O ×2 at 0.1817 0.9214 0.0905; neighbours 1 S at 1.50 Å, 2 Eu at 2.44–2.54 Å
O ×2 at 0.2565 0.5613 0.8919; neighbours 1 Te at 1.88 Å, 2 Eu at 2.34–2.38 Å
O ×2 at 0.7230 0.8081 0.7475; neighbours 1 Te at 1.87 Å, 1 Co at 2.10 Å, 1 Eu at 2.30 Å
O ×2 at 0.2547 0.9239 0.6642; neighbours 1 Te at 1.89 Å, 1 Co at 2.04 Å, 1 Eu at 2.51 Å
Volume 287.6 Å³ per formula unit, formation energy -2.028 eV/atom